# GdSi2 polymorphs (calculated, from a machine-learned potential, ±1.9 kJ/mol)

A) P6/mmm, 57.3 Å³ per formula unit, energy above the lowest 4.4 kJ/mol
   Gd: 12 Si at 3.08 Å, 8 Gd at 3.98–4.07 Å
   Si: 3 Si at 2.35 Å, 6 Gd at 3.08 Å

B) I4_1/amd, 57.5 Å³ per formula unit, energy above the lowest 0.0 kJ/mol
   Gd: 12 Si at 3.06–3.15 Å, 8 Gd at 3.98–4.14 Å
   Si: 3 Si at 2.35–2.39 Å, 6 Gd at 3.06–3.15 Å